MnAl polymorphs (computed, from a machine-learned potential, ±0.3 kcal/mol)

a) Pm-3m, 26.1 Å³ per formula unit, energy above the lowest 2.6 kcal/mol; a = 2.967 Å
   Mn (0.000, 0.000, 0.000): 8 Al at 2.57 Å, 6 Mn at 2.97 Å
   Al (0.500, 0.500, 0.500): 8 Mn at 2.57 Å, 6 Al at 2.97 Å
b) P4/mmm, 27.0 Å³ per formula unit, energy above the lowest 0.0 kcal/mol; a = 2.737 Å, c = 3.604 Å
   Mn (0.000, 0.000, 0.500): 8 Al at 2.64 Å, 6 Mn at 2.74–3.60 Å
   Al (0.500, 0.500, 0.000): 8 Mn at 2.64 Å, 4 Al at 2.74 Å

---

MnAl2H20P2O16 polymorphs (±6 kcal/mol)

a) P1, 327.7 Å³ per formula unit, relative energy 0.0 kcal/mol; a = 6.926 Å, b = 10.156 Å, c = 10.418 Å, α = 107.2 °, β = 90.8 °, γ = 109.4 °
   Mn: 6 O at 2.06–2.33 Å
   Al: 6 O at 1.85–2.00 Å
   P: 4 O at 1.53 Å
   H: 0 to 1 O at 0.96–1.00 Å, 0 to 1 H at 0.74 Å
   O: 0 to 1 P at 1.53 Å, 0 to 1 Mn at 2.06–2.33 Å, 0 to 2 H at 0.96–1.00 Å, 0 to 2 Al at 1.85–2.00 Å

b) P-1, 329.3 Å³ per formula unit, relative energy 1.6 kcal/mol; a = 6.951 Å, b = 10.203 Å, c = 10.510 Å, α = 108.2 °, β = 91.9 °, γ = 109.8 °
   Mn: 6 O at 2.07–2.24 Å
   Al: 6 O at 1.86–2.01 Å
   P: 4 O at 1.52–1.54 Å
   H: 0 to 1 O at 0.96–1.00 Å, 0 to 1 H at 0.74 Å
   O: 0 to 1 P at 1.52–1.54 Å, 0 to 1 Mn at 2.07–2.24 Å, 0 to 2 H at 0.96–1.00 Å, 0 to 2 Al at 1.86–2.01 Å

---

MnAlF5 polymorphs (±1.1 kcal/mol)

1) Immm, 84.2 Å³ per formula unit, energy above the lowest 0.2 kcal/mol
   Mn: 6 F at 2.01–2.21 Å
   Al: 6 F at 1.77–1.82 Å
   F: 1 Al at 1.82 Å, 2 Mn at 2.21 Å
   F: 1 Al at 1.77 Å, 1 Mn at 2.01 Å
   F: 2 Al at 1.79 Å
2) Cmcm, 83.3 Å³ per formula unit, energy above the lowest 0.0 kcal/mol
   Mn: 6 F at 2.02–2.21 Å
   Al: 6 F at 1.76–1.83 Å
   F: 2 Al at 1.79 Å
   F: 1 Al at 1.83 Å, 2 Mn at 2.21 Å
   F: 1 Al at 1.76 Å, 1 Mn at 2.02 Å